## Relaxed crystal structures (computed, from a machine-learned potential, ±1.2 kcal/mol per atom)

LiTa6O15
Space group Pc (No. 7), 44 atoms in the conventional cell
Cell: a = 3.870 Å, b = 8.944 Å, c = 16.772 Å, β = 90.06 °
Li ×2 at 0.5104 0.3459 0.3642; neighbours 4 O at 1.97–2.02 Å
Ta ×2 at 0.0228 0.6872 0.4405; neighbours 6 O at 1.85–2.14 Å
Ta ×2 at 0.0168 0.3157 0.5582; neighbours 6 O at 1.87–2.17 Å
Ta ×2 at 0.9621 0.8148 0.2512; neighbours 7 O at 1.84–2.11 Å
Ta ×2 at 0.0243 0.4505 0.2478; neighbours 6 O at 1.88–2.06 Å
Ta ×2 at 0.0140 0.1026 0.3706; neighbours 6 O at 1.89–2.11 Å
Ta ×2 at 0.9936 0.8994 0.6315; neighbours 4 O at 1.85–2.02 Å
O ×2 at 0.9971 0.1633 0.4785; neighbours 2 Ta at 1.89–1.91 Å
O ×2 at 0.9980 0.8407 0.5258; neighbours 2 Ta at 1.85–1.98 Å
O ×2 at 0.5010 0.6887 0.4407; neighbours 2 Ta at 1.85–2.02 Å
O ×2 at 0.4986 0.3207 0.5634; neighbours 2 Ta at 1.87–2.01 Å
O ×2 at 0.4878 0.8140 0.2495; neighbours 2 Ta at 1.84–2.03 Å
O ×2 at 0.0036 0.3190 0.3399; neighbours 2 Ta at 1.94–2.00 Å, 2 Li at 1.97–2.02 Å
O ×2 at 0.9988 0.6981 0.6668; neighbours 2 Ta at 1.90 Å
O ×2 at 0.9916 0.0468 0.2487; neighbours 3 Ta at 2.02–2.11 Å
O ×2 at 0.9952 0.8849 0.3693; neighbours 3 Ta at 1.95–2.14 Å
O ×2 at 0.9910 0.1150 0.6311; neighbours 3 Ta at 1.93–2.17 Å
O ×2 at 0.9943 0.6284 0.3256; neighbours 3 Ta at 2.00–2.08 Å
O ×2 at 0.9941 0.3733 0.6762; neighbours 3 Ta at 1.98–2.10 Å
O ×2 at 0.5070 0.4460 0.2576; neighbours 2 Ta at 1.88–2.01 Å, 1 Li at 2.00 Å
O ×2 at 0.9959 0.4960 0.4942; neighbours 2 Ta at 1.94 Å
O ×2 at 0.5027 0.1216 0.3646; neighbours 2 Ta at 1.90–1.99 Å, 1 Li at 2.01 Å
Volume 290.3 Å³ per formula unit, formation energy -1483 kcal/mol

CuNdSe2
Space group P2_1/c (No. 14), 16 atoms in the conventional cell
Cell: a = 6.672 Å, b = 7.405 Å, c = 7.075 Å, β = 97.30 °
Nd ×4 at 0.1941 0.4524 0.8013; neighbours 7 Se at 2.92–3.13 Å
Cu ×4 at 0.5720 0.1613 0.0497; neighbours 4 Se at 2.44–2.58 Å
Se ×4 at 0.9196 0.2748 0.4998; neighbours 1 Cu at 2.44 Å, 4 Nd at 2.92–2.97 Å
Se ×4 at 0.4004 0.3907 0.2193; neighbours 3 Cu at 2.45–2.58 Å, 3 Nd at 2.97–3.13 Å
Volume 86.7 Å³ per formula unit, formation energy -140 kcal/mol

K4Mo5H4Se2O23
Space group C2 (No. 5), 152 atoms in the conventional cell
Cell: a = 19.105 Å, b = 10.040 Å, c = 11.718 Å, β = 108.53 °
K ×4 at 0.6716 0.3469 0.7717; neighbours 8 O at 2.67–3.43 Å
K ×4 at 0.5101 0.1501 0.2416; neighbours 10 O at 2.70–3.35 Å
K ×4 at 0.8199 0.4376 0.0824; neighbours 9 O at 2.69–3.55 Å
K ×4 at 0.6857 0.3918 0.4127; neighbours 8 O at 2.72–3.36 Å
Mo ×2 at 0.5000 0.8144 0.0000; neighbours 6 O at 1.72–2.37 Å
Mo ×4 at 0.6504 0.6153 0.1091; neighbours 6 O at 1.71–2.28 Å
Mo ×4 at 0.6014 0.2997 0.0427; neighbours 6 O at 1.71–2.29 Å
Mo ×4 at 0.6485 0.7125 0.6303; neighbours 6 O at 1.71–2.29 Å
Mo ×4 at 0.6021 0.0339 0.5613; neighbours 6 O at 1.71–2.31 Å
Mo ×2 at 0.0000 0.0161 0.5000; neighbours 6 O at 1.72–2.30 Å
H ×4 at 0.7925 0.2528 0.6499; neighbours 1 O at 0.97 Å
H ×4 at 0.8258 0.3811 0.6171; neighbours 1 O at 0.97 Å
H ×4 at 0.8061 0.4454 0.7813; neighbours 1 O at 0.97 Å
H ×4 at 0.7944 0.5827 0.8295; neighbours 1 O at 0.96 Å
Se ×4 at 0.9926 0.0287 0.1739; neighbours 3 O at 1.66–1.72 Å
Se ×4 at 0.5193 0.8002 0.3330; neighbours 3 O at 1.67–1.71 Å
O ×4 at 0.7831 0.3473 0.6361; neighbours 2 H at 0.97 Å, 2 K at 2.72–3.04 Å
O ×4 at 0.9425 0.8900 0.1461; neighbours 1 Se at 1.66 Å, 1 Mo at 2.29 Å, 2 K at 2.68–2.79 Å
O ×4 at 0.7958 0.4889 0.8480; neighbours 2 H at 0.96 Å, 2 K at 2.67–2.69 Å
O ×4 at 0.9414 0.1396 0.0702; neighbours 1 Se at 1.71 Å, 2 Mo at 2.28–2.37 Å
O ×4 at 0.5603 0.4819 0.1145; neighbours 1 Se at 1.72 Å, 2 Mo at 2.20–2.26 Å
O ×4 at 0.5718 0.9356 0.3742; neighbours 1 Se at 1.67 Å, 1 Mo at 2.30 Å, 1 K at 2.70 Å
O ×4 at 0.5610 0.6901 0.4449; neighbours 1 Se at 1.71 Å, 2 Mo at 2.29 Å
O ×4 at 0.9426 0.3476 0.3687; neighbours 1 Se at 1.71 Å, 2 Mo at 2.21–2.31 Å, 1 K at 3.55 Å
O ×4 at 0.6693 0.4447 0.0509; neighbours 2 Mo at 1.92 Å, 2 K at 2.78–3.43 Å
O ×4 at 0.5824 0.7515 0.1277; neighbours 2 Mo at 1.90–1.95 Å
O ×4 at 0.6349 0.1863 0.9647; neighbours 1 Mo at 1.71 Å, 3 K at 2.75–3.06 Å
O ×4 at 0.7100 0.7099 0.0608; neighbours 1 Mo at 1.71 Å, 3 K at 2.79–3.41 Å
O ×4 at 0.5785 0.5728 0.6397; neighbours 2 Mo at 1.92–1.97 Å, 1 K at 2.99 Å
O ×4 at 0.7064 0.6236 0.5739; neighbours 1 Mo at 1.71 Å, 2 K at 2.94–3.36 Å
O ×4 at 0.6323 0.2420 0.1887; neighbours 1 Mo at 1.72 Å, 2 K at 2.76–2.91 Å
O ×4 at 0.6709 0.8902 0.5857; neighbours 2 Mo at 1.91–1.95 Å, 1 K at 2.73 Å
O ×2 at 0.0000 0.5791 0.5000; neighbours 2 Mo at 1.91 Å, 2 K at 3.18 Å
O ×4 at 0.6204 0.0959 0.7055; neighbours 1 Mo at 1.73 Å, 3 K at 2.72–2.86 Å
O ×4 at 0.5444 0.4105 0.4302; neighbours 1 Mo at 1.72 Å, 2 K at 2.78–3.35 Å
O ×4 at 0.5366 0.9199 0.9183; neighbours 1 Mo at 1.72 Å, 2 K at 2.75–2.93 Å
O ×4 at 0.6946 0.5952 0.2608; neighbours 1 Mo at 1.72 Å, 1 K at 2.75 Å
O ×4 at 0.6933 0.7208 0.7815; neighbours 1 Mo at 1.71 Å, 1 K at 2.76 Å
O ×4 at 0.6403 0.1511 0.4938; neighbours 1 Mo at 1.71 Å, 2 K at 2.83–3.20 Å
O ×2 at 0.0000 0.7458 0.0000; neighbours 2 Mo at 1.92 Å, 2 K at 2.94 Å
Volume 532.7 Å³ per formula unit, formation energy -1573 kcal/mol